Ternary oxides from Ho2O3 and oxides of the alkali metals (computed, ±0.07 eV)

- Li: reaction Li2O + Ho2O3 -> 2 LiHoO2, energy per formula unit of product 0.00 eV
- Na: reaction Na2O + Ho2O3 -> 2 NaHoO2, energy per formula unit of product -0.55 eV
- K: reaction K2O + Ho2O3 -> 2 KHoO2, energy per formula unit of product -0.71 eV
- Rb: reaction Rb2O + Ho2O3 -> 2 RbHoO2, energy per formula unit of product -0.64 eV
- Cs: reaction Cs2O + Ho2O3 -> 2 CsHoO2, energy per formula unit of product -0.36 eV


Ternary bromides from InBr3 and bromides of the alkali metals (±7 kJ/mol)

| element | reaction | energy per formula unit of product (kJ/mol) |
| --- | --- | --- |
| Li | 3 LiBr + InBr3 = Li3InBr6 | 5 |
| Rb | 3 RbBr + InBr3 = Rb3InBr6 | 39 |
| Cs | 3 CsBr + InBr3 = Cs3InBr6 | 16 |